Relaxed crystal structures (calculated, ±1.2 kcal/mol per atom)

SmPd2Al3
Space group P6/mmm (No. 191), 6 atoms in the conventional cell
Cell: a = 5.394 Å, c = 4.185 Å
Sm ×1 at 0.0000 0.0000 0.0000
Al ×3 at 0.5000 0.0000 0.5000
Pd ×2 at 0.3333 0.6667 0.0000
Volume 105.5 Å³ per formula unit, formation energy -123 kcal/mol
Same arrangement of atoms: LaPd2Ga3, PuPd2Al3, LaMn2Ni3, TbNi3Cu2

---

Sr3SbAs
Space group Pmm2 (No. 25), 5 atoms in the conventional cell
Cell: a = 5.009 Å, b = 5.553 Å, c = 7.587 Å
Sr ×1 at 0.0000 0.5000 0.3518
Sr ×1 at 0.5000 0.0000 0.4180
Sr ×1 at 0.5000 0.0000 0.9142
Sb ×1 at 0.5000 0.5000 0.6417
As ×1 at 0.0000 0.0000 0.1744
Volume 211.0 Å³ per formula unit, formation energy -117 kcal/mol

---

DyAuGe
Space group P6_3mc (No. 186), 6 atoms in the conventional cell
Cell: a = 4.390 Å, c = 7.253 Å
Dy ×2 at 0.0000 0.0000 0.8442
Ge ×2 at 0.6667 0.3333 0.0534
Au ×2 at 0.6667 0.3333 0.6284
Volume 60.5 Å³ per formula unit, formation energy -62 kcal/mol
Same arrangement of atoms: LuAgSn, LaAgPb, PrAuPb, SmZnIn

---

DyP5
Space group P2_1/m (No. 11), 12 atoms in the conventional cell
Cell: a = 4.883 Å, b = 9.370 Å, c = 5.324 Å, β = 102.40 °
Dy ×2 at 0.5082 0.7500 0.3502
P ×2 at 0.7765 0.7500 0.8957
P ×4 at 0.1186 0.5919 0.9578
P ×4 at 0.2161 0.5299 0.5958
Volume 118.9 Å³ per formula unit, formation energy -89 kcal/mol